## Crystal structures of Mg6CoNiO8 (calculated, machine-learned potential, ±10 kJ/mol)

a) P4/mmm, 147.0 Å³ per formula unit, relative energy 0.0 kJ/mol; a = 4.188 Å, c = 8.382 Å
   Mg: 6 O at 2.08–2.11 Å
   Co: 6 O at 2.09–2.12 Å
   Ni: 6 O at 2.07–2.09 Å
   O: 0 to 2 Ni at 2.07–2.09 Å, 4 to 6 Mg at 2.08–2.11 Å, 0 to 2 Co at 2.09–2.12 Å

b) P4/mmm, 147.1 Å³ per formula unit, relative energy 4.1 kJ/mol; a = 4.189 Å, c = 8.380 Å
   Mg: 6 O at 2.07–2.11 Å
   Co: 6 O at 2.09–2.12 Å
   Ni: 6 O at 2.09 Å
   O: 2 to 6 Mg at 2.07–2.11 Å, 0 to 2 Co at 2.09–2.12 Å, 0 to 2 Ni at 2.09 Å


## Crystal structures of Mg6CoSnO8

A) P4/mmm, 163.1 Å³ per formula unit, relative energy 50.9 kJ/mol
   Mg: 6 O at 2.02–2.32 Å
   Co: 6 O at 2.09–2.17 Å
   Sn: 6 O at 2.17–2.25 Å
   O: 0 to 2 Co at 2.09–2.17 Å, 4 to 6 Mg at 2.02–2.32 Å, 0 to 2 Sn at 2.17–2.25 Å

B) P4/mmm, 160.9 Å³ per formula unit, relative energy 0.0 kJ/mol
   Mg: 6 O at 2.05–2.27 Å
   Co: 6 O at 2.15–2.29 Å
   Sn: 6 O at 2.15–2.30 Å
   O: 2 to 6 Mg at 2.05–2.27 Å, 0 to 2 Co at 2.15–2.29 Å, 0 to 2 Sn at 2.15–2.30 Å


## Crystal structures of Mg6CoTiO8 (±2 kcal/mol)

A) P4/mmm, 149.3 Å³ per formula unit, energy above the lowest 0.0 kcal/mol; a = 4.185 Å, c = 8.523 Å
   Mg: 6 O at 2.05–2.15 Å
   Ti: 6 O at 2.09–2.13 Å
   Co: 6 O at 2.09–2.21 Å
   O: 2 to 6 Mg at 2.05–2.15 Å, 0 to 2 Co at 2.09–2.21 Å, 0 to 2 Ti at 2.09–2.13 Å

B) P4/mmm, 151.0 Å³ per formula unit, energy above the lowest 7.3 kcal/mol; a = 4.227 Å, c = 8.450 Å
   Mg: 6 O at 2.01–2.21 Å
   Ti: 6 O at 1.96–2.11 Å
   Co: 6 O at 2.11–2.26 Å
   O: 0 to 2 Ti at 1.96–2.11 Å, 4 to 6 Mg at 2.01–2.21 Å, 0 to 2 Co at 2.11–2.26 Å


## Crystal structures of Mg6CrAl (±1.2 kcal/mol)

A) Amm2, 163.2 Å³ per formula unit, relative energy 1.1 kcal/mol; a = 4.968 Å, b = 6.111 Å, c = 10.754 Å
   Mg (0.000, 0.251, 0.417): 8 Mg at 3.04–3.07 Å, 2 Cr at 3.08–3.10 Å, 2 Al at 3.09 Å
   Mg (0.500, 0.747, 0.085): 8 Mg at 3.01–3.16 Å, 2 Cr at 3.04 Å, 2 Al at 3.06 Å
   Mg (0.500, 0.000, 0.331): 2 Al at 3.04 Å, 10 Mg at 3.06–3.13 Å
   Mg (0.500, 0.500, 0.329): 10 Mg at 3.02–3.16 Å, 2 Cr at 3.03 Å
   Al (0.000, 0.000, 0.168): 10 Mg at 3.04–3.09 Å, 2 Cr at 3.06 Å
   Cr (0.000, 0.500, 0.168): 10 Mg at 3.03–3.10 Å, 2 Al at 3.06 Å

B) Amm2, 163.1 Å³ per formula unit, relative energy 0.0 kcal/mol; a = 4.911 Å, b = 6.198 Å, c = 10.719 Å
   Mg (0.000, 0.256, 0.086): 2 Al at 2.98–3.21 Å, 8 Mg at 3.02–3.18 Å, 2 Cr at 3.03 Å
   Mg (0.000, 0.500, 0.832): 10 Mg at 3.03–3.11 Å, 2 Al at 3.10 Å
   Mg (0.500, 0.247, 0.916): 2 Cr at 3.02–3.18 Å, 2 Al at 3.05 Å, 8 Mg at 3.05–3.14 Å
   Mg (0.500, 0.500, 0.666): 10 Mg at 3.03–3.10 Å, 2 Cr at 3.10 Å
   Al (0.000, 0.500, 0.325): 2 Cr at 2.95 Å, 10 Mg at 2.98–3.21 Å
   Cr (0.500, 0.500, 0.173): 2 Al at 2.95 Å, 10 Mg at 3.02–3.18 Å